## Relaxed crystal structures (calculated, ±0.05 eV/atom)

### MgSm4Rh
Space group F-43m (No. 216), 96 atoms in the conventional cell
Cell: a = 13.834 Å
Sm ×24 at 0.7500 0.9365 0.2500
Sm ×24 at 0.0000 0.8116 0.0000
Sm ×16 at 0.6536 0.3464 0.3464
Mg ×16 at 0.5790 0.5790 0.4210
Rh ×16 at 0.6409 0.1409 0.3591
Volume 165.5 Å³ per formula unit, formation energy -0.347 eV/atom
Same arrangement of atoms: La4PdCd, Tb4RhCd, Dy4CoCd, Ce4IrCd

### Bi2TeI
Space group R-3m (No. 166), 24 atoms in the conventional cell
Cell: a = 4.364 Å, c = 53.135 Å
Bi ×6 at 0.3333 0.6667 0.2243
Bi ×6 at 0.0000 0.0000 0.3175
Te ×6 at 0.6667 0.3333 0.1411
I ×6 at 0.0000 0.0000 0.0692
Volume 146.1 Å³ per formula unit, formation energy -0.224 eV/atom

### Zr2OsPd
Space group Fm-3m (No. 225), 16 atoms in the conventional cell
Cell: a = 6.569 Å
Zr ×8 at 0.7500 0.7500 0.7500
Os ×4 at 0.0000 0.0000 0.5000
Pd ×4 at 0.0000 0.5000 0.5000
Volume 70.9 Å³ per formula unit, formation energy -0.592 eV/atom
Same arrangement of atoms: RbNa2Sb, LiHf2Re, Sc2RhZn, YErRu2

### MgNiV2Te2O10
Space group P1 (No. 1), 16 atoms in the conventional cell
Cell: a = 5.205 Å, b = 6.542 Å, c = 6.591 Å, α = 83.57 °, β = 79.74 °, γ = 69.02 °
Mg ×1 at 0.8368 0.6153 0.8968
V ×1 at 0.8718 0.3946 0.4020
V ×1 at 0.2386 0.5722 0.5659
Ni ×1 at 0.4032 0.5055 0.0733
Te ×1 at 0.4288 0.0828 0.7644
Te ×1 at 0.5204 0.9499 0.2663
O ×1 at 0.9499 0.4287 0.6579
O ×1 at 0.2236 0.6124 0.8266
O ×1 at 0.4625 0.8087 0.0482
O ×1 at 0.5253 0.6854 0.4427
O ×1 at 0.1575 0.0960 0.3822
O ×1 at 0.7784 0.8820 0.6979
O ×1 at 0.5330 0.2965 0.5580
O ×1 at 0.4783 0.2007 0.0011
O ×1 at 0.7905 0.4097 0.1512
O ×1 at 0.1193 0.5638 0.3154
Volume 205.9 Å³ per formula unit, formation energy -1.773 eV/atom

### CsGaHP3O10
Space group Pca2_1 (No. 29), 64 atoms in the conventional cell
Cell: a = 11.734 Å, b = 4.952 Å, c = 15.599 Å
Cs ×4 at 0.6215 0.9729 0.0004
Ga ×4 at 0.1815 0.0007 0.2666
P ×4 at 0.2419 0.4996 0.6516
P ×4 at 0.0699 0.7582 0.7613
P ×4 at 0.9053 0.4929 0.8750
H ×4 at 0.3696 0.4853 0.0097
O ×4 at 0.3163 0.3159 0.8425
O ×4 at 0.3791 0.8021 0.8655
O ×4 at 0.1639 0.9098 0.8044
O ×4 at 0.2643 0.5447 0.0566
O ×4 at 0.4380 0.4498 0.9698
O ×4 at 0.1158 0.5769 0.6871
O ×4 at 0.9725 0.9168 0.7270
O ×4 at 0.3267 0.6809 0.6959
O ×4 at 0.2425 0.2033 0.1718
O ×4 at 0.5252 0.4529 0.8300
Volume 226.6 Å³ per formula unit, formation energy -2.403 eV/atom

### LiMn4O8
Space group C2/m (No. 12), 26 atoms in the conventional cell
Cell: a = 9.911 Å, b = 5.692 Å, c = 5.668 Å, β = 122.56 °
Li ×2 at 0.0000 0.0000 0.5000
Mn ×2 at 0.0000 0.5000 0.0000
Mn ×4 at 0.7500 0.2500 0.5000
Mn ×2 at 0.5000 0.0000 0.5000
O ×8 at 0.9786 0.7257 0.7248
O ×4 at 0.7718 0.5000 0.2956
O ×4 at 0.7404 0.5000 0.7068
Volume 134.8 Å³ per formula unit, formation energy -1.914 eV/atom